Crystal structures (computed, from a machine-learned potential, ±0.7 kcal/mol per atom)

### TmSI
Space group P3m1 (No. 156), 3 atoms in the conventional cell
Cell: a = 4.089 Å, c = 6.417 Å
Tm ×1; neighbours 3 S at 2.62 Å, 3 I at 3.11 Å
S ×1; neighbours 3 Tm at 2.62 Å
I ×1; neighbours 3 Tm at 3.11 Å
Volume 92.9 Å³ per formula unit, formation energy -136 kcal/mol

---

### YSI
Space group Cm (No. 8), 6 atoms in the conventional cell
Cell: a = 7.127 Å, b = 4.116 Å, c = 6.411 Å, β = 90.31 °
Y ×2; neighbours 3 S at 2.64 Å, 3 I at 3.13 Å
S ×2; neighbours 3 Y at 2.64 Å
I ×2; neighbours 3 Y at 3.13 Å
Volume 94.0 Å³ per formula unit, formation energy -139 kcal/mol

---

### SbI3
Space group R-3 (No. 148), 24 atoms in the conventional cell
Cell: a = 7.360 Å, c = 20.403 Å
Sb ×6; neighbours 6 I at 2.90–3.15 Å
I ×18; neighbours 2 Sb at 2.90–3.15 Å
Volume 159.5 Å³ per formula unit, formation energy -30 kcal/mol

---

### SbI3
Space group P2_1/c (No. 14), 16 atoms in the conventional cell
Cell: a = 7.229 Å, b = 10.609 Å, c = 8.815 Å, β = 109.78 °
Sb ×4; neighbours 3 I at 2.76–2.79 Å
I ×4; neighbours 1 Sb at 2.79 Å
I ×4; neighbours 1 Sb at 2.79 Å
I ×4; neighbours 1 Sb at 2.76 Å
Volume 159.0 Å³ per formula unit, formation energy -30 kcal/mol